Crystal structure (calculated, ±3 kJ/mol per atom)

### AuTe2
Space group P-3m1 (No. 164), 3 atoms in the conventional cell
Cell: a = 4.141 Å, c = 5.091 Å
Te ×2 at 0.6667 0.3333 0.2890
Au ×1 at 0.0000 0.0000 0.0000
Volume 75.6 Å³ per formula unit, formation energy -4 kJ/mol

---

Crystal structure (±0.05 eV/atom)

Mg3Sc
Space group P6_3/mmc (No. 194), 8 atoms in the conventional cell
Cell: a = 6.424 Å, c = 5.087 Å
Mg ×6 at 0.1671 0.3342 0.2500; neighbours 4 Sc at 3.14–3.21 Å, 8 Mg at 3.15–3.22 Å
Sc ×2 at 0.6667 0.3333 0.2500; neighbours 12 Mg at 3.14–3.21 Å
Volume 90.9 Å³ per formula unit, formation energy -0.032 eV/atom
Same arrangement of atoms: In3Pb, HfZr3, Na3Tl, Pd3Sb